Relaxed crystal structures (calculated, ±5 kJ/mol per atom)

### NdC3O10
Space group P2_1/c (No. 14), 56 atoms in the conventional cell
Cell: a = 9.841 Å, b = 9.223 Å, c = 8.924 Å, β = 94.34 °
Nd ×4 at 0.8833 0.3264 0.7058; neighbours 9 O at 2.25–2.89 Å
C ×4 at 0.5569 0.4559 0.6963; neighbours 2 O at 1.15–1.17 Å
C ×4 at 0.0017 0.5698 0.9538; neighbours 2 O at 1.24–1.27 Å, 1 C at 1.53 Å
C ×4 at 0.1739 0.4972 0.6321; neighbours 3 O at 1.24–1.38 Å
O ×4 at 0.6604 0.4930 0.7566; neighbours 1 C at 1.17 Å, 1 Nd at 2.74 Å
O ×4 at 0.5896 0.6454 0.0385; neighbours 1 O at 1.20 Å
O ×4 at 0.4550 0.4194 0.6361; neighbours 1 C at 1.15 Å
O ×4 at 0.9511 0.5701 0.8221; neighbours 1 C at 1.24 Å, 2 Nd at 2.54–2.89 Å
O ×4 at 0.9386 0.3232 0.9814; neighbours 1 C at 1.27 Å, 2 Nd at 2.48–2.52 Å
O ×4 at 0.1148 0.3859 0.6709; neighbours 1 C at 1.24 Å, 1 Nd at 2.39 Å
O ×4 at 0.8102 0.4602 0.4974; neighbours 1 C at 1.24 Å, 1 Nd at 2.30 Å
O ×4 at 0.7031 0.8087 0.5375; neighbours 1 O at 1.20 Å
O ×4 at 0.7028 0.2095 0.7879; neighbours 1 O at 1.46 Å, 1 Nd at 2.25 Å
O ×4 at 0.7758 0.0794 0.7467; neighbours 1 C at 1.38 Å, 1 O at 1.46 Å, 1 Nd at 2.55 Å
Volume 201.9 Å³ per formula unit, formation energy −1983 kJ/mol

### Na2Al2H4Si3O12
Space group P1 (No. 1), 92 atoms in the conventional cell
Cell: a = 9.703 Å, b = 9.822 Å, c = 13.125 Å, α = 70.55 °, β = 70.18 °, γ = 83.55 °
Na: neighbours 6 O at 2.25–2.71 Å
Al: neighbours 4 O at 1.71–1.78 Å
Si: neighbours 4 O at 1.59–1.65 Å
H: neighbours 1 O at 0.96 Å
O: neighbours 0 to 2 Si at 1.59–1.65 Å, 0 to 2 Al at 1.71–1.78 Å, 0 to 2 Na at 2.25–2.71 Å, 0 to 2 H at 0.96 Å
Volume 277.4 Å³ per formula unit, formation energy −5816 kJ/mol

### La3NbSb5
Space group P6_3/mcm (No. 193), 18 atoms in the conventional cell
Cell: a = 9.509 Å, c = 6.221 Å
La ×6 at 0.0000 0.3818 0.2500; neighbours 9 Sb at 3.20–3.46 Å, 10 La at 3.84–5.14 Å, 2 Nb at 3.95 Å
Nb ×2 at 0.0000 0.0000 0.0000; neighbours 6 Sb at 2.88 Å, 2 Nb at 3.11 Å, 6 La at 3.95 Å
Sb ×6 at 0.0000 0.7453 0.2500; neighbours 2 Nb at 2.88 Å, 5 La at 3.20–3.46 Å
Sb ×4 at 0.6667 0.3333 0.0000; neighbours 2 Sb at 3.11 Å, 6 La at 3.35 Å
Volume 243.5 Å³ per formula unit, formation energy −932 kJ/mol